Crystal structures of MgV28O70 (calculated, machine-learned potential, ±7 meV/atom)

a) P1, 1305.4 Å³ per formula unit, relative energy 0 meV/atom; a = 4.393 Å, b = 15.179 Å, c = 20.654 Å, α = 71.4 °, β = 89.9 °, γ = 90.0 °
   Mg: 6 O at 2.05–2.11 Å
   V: 4 to 5 O at 1.58–2.07 Å
   O: 1 to 3 V at 1.58–2.07 Å, 0 to 1 Mg at 2.05–2.11 Å
b) P2, 1313.3 Å³ per formula unit, relative energy 0 meV/atom; a = 15.144 Å, b = 4.430 Å, c = 20.636 Å, β = 108.4 °
   Mg: 6 O at 2.04–2.32 Å
   V: 4 to 5 O at 1.58–2.08 Å
   O: 1 to 3 V at 1.58–2.08 Å, 0 to 1 Mg at 2.04–2.32 Å